## Crystal structures (calculated, from a machine-learned potential, ±5 kJ/mol per atom)

MgHf3
Space group Fm-3m (No. 225), 16 atoms in the conventional cell
Cell: a = 7.006 Å
Hf ×4 at 0.5000 0.0000 0.0000
Hf ×8 at 0.7500 0.7500 0.7500
Mg ×4 at 0.0000 0.0000 0.0000
Volume 86.0 Å³ per formula unit, formation energy 97 kJ/mol

Mg149Hf
Space group P-6m2 (No. 187), 150 atoms in the conventional cell
Cell: a = 15.890 Å, c = 15.550 Å
Hf ×1 at 0.6667 0.3333 0.0000
Mg ×6 at 0.2681 0.3335 0.0000
Mg ×6 at 0.8631 0.5310 0.0000
Mg ×3 at 0.2665 0.5329 0.0000
Mg ×3 at 0.4662 0.5338 0.0000
Mg ×3 at 0.8671 0.7342 0.0000
Mg ×3 at 0.0667 0.9333 0.0000
Mg ×6 at 0.7324 0.4647 0.1639
Mg ×6 at 0.9321 0.4661 0.1655
Mg ×2 at 0.3333 0.6667 0.1665
Mg ×12 at 0.1328 0.4665 0.1667
Mg ×6 at 0.7331 0.8666 0.1666
Mg ×12 at 0.9336 0.6675 0.1670
Mg ×6 at 0.9336 0.8672 0.1671
Mg ×12 at 0.8663 0.5331 0.3321
Mg ×6 at 0.2667 0.5334 0.3332
Mg ×6 at 0.4667 0.5333 0.3335
Mg ×12 at 0.2667 0.3334 0.3334
Mg ×6 at 0.0667 0.9333 0.3337
Mg ×6 at 0.8668 0.7337 0.3338
Mg ×2 at 0.6667 0.3333 0.3343
Mg ×3 at 0.5335 0.4665 0.5000
Mg ×3 at 0.7335 0.4670 0.5000
Mg ×6 at 0.1336 0.4671 0.5000
Mg ×6 at 0.9333 0.6664 0.5000
Mg ×1 at 0.3333 0.6667 0.5000
Mg ×3 at 0.7330 0.8665 0.5000
Mg ×3 at 0.9333 0.8666 0.5000
Volume 3400.4 Å³ per formula unit, formation energy 67 kJ/mol

Mg3Hf
Space group P6_3/mmc (No. 194), 8 atoms in the conventional cell
Cell: a = 6.287 Å, c = 4.999 Å
Hf ×2 at 0.3333 0.6667 0.7500
Mg ×6 at 0.3358 0.1679 0.7500
Volume 85.6 Å³ per formula unit, formation energy 54 kJ/mol

Mg3Hf
Space group Fm-3m (No. 225), 16 atoms in the conventional cell
Cell: a = 6.999 Å
Hf ×4 at 0.0000 0.5000 0.0000
Mg ×4 at 0.0000 0.0000 0.0000
Mg ×8 at 0.2500 0.7500 0.7500
Volume 85.7 Å³ per formula unit, formation energy 76 kJ/mol

Mg15Hf
Space group P-6m2 (No. 187), 16 atoms in the conventional cell
Cell: a = 6.385 Å, c = 10.167 Å
Hf ×1 at 0.3333 0.6667 0.0000
Mg ×1 at 0.3333 0.6667 0.5000
Mg ×3 at 0.8360 0.6720 0.0000
Mg ×3 at 0.8331 0.6662 0.5000
Mg ×6 at 0.6603 0.8302 0.2469
Mg ×2 at 0.6667 0.3333 0.2458
Volume 359.0 Å³ per formula unit, formation energy 58 kJ/mol

MgHf
Space group P4/nmm (No. 129), 4 atoms in the conventional cell, origin choice 2
Cell: a = 3.068 Å, c = 9.491 Å
Hf ×2 at 0.7500 0.7500 0.6136
Mg ×2 at 0.7500 0.7500 0.1263
Volume 44.7 Å³ per formula unit, formation energy 0 kJ/mol

MgHf
Space group R-3m (No. 166), 6 atoms in the conventional cell
Cell: a = 3.070 Å, c = 16.064 Å
Hf ×3 at 0.0000 0.0000 0.0000
Mg ×3 at 0.6667 0.3333 0.8333
Volume 43.7 Å³ per formula unit, formation energy 29 kJ/mol

Mg6HfMn
Space group Amm2 (No. 38), 16 atoms in the conventional cell
Cell: a = 4.989 Å, b = 6.166 Å, c = 11.084 Å
Hf ×2 at 0.5000 0.5000 0.1735
Mg ×4 at 0.5000 0.2505 0.4212
Mg ×4 at 0.0000 0.7481 0.0849
Mg ×2 at 0.0000 0.0000 0.3207
Mg ×2 at 0.0000 0.5000 0.3310
Mn ×2 at 0.5000 0.0000 0.1625
Volume 170.5 Å³ per formula unit, formation energy 108 kJ/mol

### Mg6MnHfO8
Space group Amm2 (No. 38), 32 atoms in the conventional cell
Cell: a = 8.644 Å, b = 6.084 Å, c = 5.991 Å
Hf ×2 at 0.0000 0.5000 0.0243
Mg ×2 at 0.5000 0.5000 0.5003
Mg ×2 at 0.5000 0.5000 0.0023
Mg ×8 at 0.7417 0.2529 0.7513
Mn ×2 at 0.0000 0.5000 0.4569
O ×4 at 0.7357 0.5000 0.5016
O ×4 at 0.7424 0.5000 0.0011
O ×4 at 0.0000 0.2754 0.7514
O ×4 at 0.5000 0.2505 0.7514
Volume 157.5 Å³ per formula unit, formation energy -4241 kJ/mol

### Mg6MnHfO8
Space group P4/mmm (No. 123), 16 atoms in the conventional cell
Cell: a = 4.307 Å, c = 8.685 Å
Hf ×1 at 0.5000 0.5000 0.5000
Mg ×1 at 0.0000 0.0000 0.0000
Mg ×1 at 0.0000 0.0000 0.5000
Mg ×4 at 0.0000 0.5000 0.7577
Mn ×1 at 0.5000 0.5000 0.0000
O ×2 at 0.5000 0.5000 0.7540
O ×2 at 0.0000 0.0000 0.7512
O ×2 at 0.0000 0.5000 0.0000
O ×2 at 0.0000 0.5000 0.5000
Volume 161.1 Å³ per formula unit, formation energy -4147 kJ/mol
Same arrangement of atoms: Mg6CdNiO8, LiMg6GaO8, SrMg6TiO8, Mg6YNbO8

### Mg14HfMo
Space group P-6m2 (No. 187), 16 atoms in the conventional cell
Cell: a = 6.300 Å, c = 9.939 Å
Hf ×1 at 0.6667 0.3333 0.5000
Mg ×3 at 0.6642 0.8321 0.0000
Mg ×3 at 0.6755 0.8378 0.5000
Mg ×6 at 0.8258 0.1742 0.2415
Mg ×2 at 0.3333 0.6667 0.2591
Mo ×1 at 0.6667 0.3333 0.0000
Volume 341.6 Å³ per formula unit, formation energy 252 kJ/mol
Same arrangement of atoms: RbMg14Zn, LiMg14Cd, Mg14CoCd, Mg14YBi

### MgHf8N8O4
Space group P1 (No. 1), 21 atoms in the conventional cell
Cell: a = 5.923 Å, b = 5.928 Å, c = 9.194 Å, α = 85.57 °, β = 72.12 °, γ = 61.85 °
Hf ×1 at 0.0377 0.4732 0.6833
Hf ×1 at 0.0236 0.0927 0.0476
Hf ×1 at 0.6562 0.7350 0.0462
Hf ×1 at 0.1768 0.7944 0.3831
Hf ×1 at 0.6589 0.1583 0.6766
Hf ×1 at 0.3243 0.8288 0.7343
Hf ×1 at 0.3924 0.3774 0.0162
Hf ×1 at 0.8577 0.4599 0.3664
Mg ×1 at 0.5135 0.1234 0.3709
N ×1 at 0.3750 0.1205 0.6127
N ×1 at 0.7941 0.3953 0.8986
N ×1 at 0.8338 0.1299 0.4058
N ×1 at 0.0438 0.8326 0.6384
N ×1 at 0.2897 0.7450 0.1350
N ×1 at 0.4887 0.0015 0.8923
N ×1 at 0.1641 0.4608 0.4154
N ×1 at 0.0051 0.4279 0.1275
O ×1 at 0.3025 0.4824 0.8115
O ×1 at 0.7044 0.5091 0.6189
O ×1 at 0.6547 0.0860 0.1287
O ×1 at 0.5368 0.7848 0.3404
Volume 270.0 Å³ per formula unit, formation energy -4268 kJ/mol